# Mixtures of solids and their lowest-energy products at 0 K (calculated)

3 SnCl2 + 2 Lu = 3 Sn + 2 LuCl3   -905 ± 20 kJ/mol
2 TmCl3 + 2 Eu = Tm + 2 EuCl2 + TmCl2   -371 ± 19 kJ/mol
5 CF4 + 4 Ta = 5 C + 4 TaF5   -2878 ± 60 kJ/mol

Hf3N4 + Nd -> 3 HfN + NdN   -184 ± 60 kJ/mol
EuCl2 + Sc: no products of lower energy found
LuI3 + SnI4: no products of lower energy found
6 HI + 2 Sm -> 3 H2 + 2 SmI3   -1174 ± 70 kJ/mol
ZrS2 + SrS -> SrZrS3   -19 ± 11 kJ/mol
SnCl4 + 2 RbCl -> Rb2SnCl6   -118 ± 6 kJ/mol
Ho2Te3 + PuTe2: no products of lower energy found
Er2S3 + Ru: no products of lower energy found
2 YbCl3 + Fe -> FeCl2 + 2 YbCl2   -26 ± 17 kJ/mol
KCl + PmCl3: no products of lower energy found

PI3 + ThI4: no products of lower energy found

33 Ce2Te3 + 11 As2Te3 = 22 As + 6 Ce10Te19 + 6 CeTe3
Formation energies (kcal/mol): Ce2Te3 -203.6; As2Te3 -0.9; As 0.0; Ce10Te19 -1068.9; CeTe3 -110.6.
ΔE = 22×(0.0) + 6×(-1068.9) + 6×(-110.6) − 33×(-203.6) − 11×(-0.9) ≈ -348 ± 40 kcal/mol

Rb2O + Y2O3 = 2 RbYO2
Formation energies (kcal/mol): Rb2O -77.4; Y2O3 -459.8; RbYO2 -282.5.
ΔE = 2×(-282.5) − 1×(-77.4) − 1×(-459.8) ≈ -28 ± 3 kcal/mol